Reactions of solids, 0 K (calculated, from a machine-learned potential)

GaN + ScF3 → GaF3 + ScN
Formation energies (kcal/mol): GaN -32; ScF3 -395; GaF3 -271; ScN -99.
ΔE = 1×(-271) + 1×(-99) − 1×(-32) − 1×(-395) = 57 ± 5 kcal/mol

2 Al2S3 + 3 HfO2 → 2 Al2O3 + 3 HfS2
Formation energies (kcal/mol): Al2S3 -153; HfO2 -268; Al2O3 -403; HfS2 -123.
ΔE = 2×(-403) + 3×(-123) − 2×(-153) − 3×(-268) = -65 ± 10 kcal/mol

ZrCl4 + HfI4 → ZrI4 + HfCl4
Formation energies (kcal/mol): ZrCl4 -236; HfI4 -119; ZrI4 -119; HfCl4 -240.
ΔE = 1×(-119) + 1×(-240) − 1×(-236) − 1×(-119) = -4 ± 1.7 kcal/mol

2 ZnBr2 + HfSe2 → 2 ZnSe + HfBr4
Formation energies (kcal/mol): ZnBr2 -77; HfSe2 -106; ZnSe -43; HfBr4 -169.
ΔE = 2×(-43) + 1×(-169) − 2×(-77) − 1×(-106) = 5 ± 6 kcal/mol

Ag2S + MgTe → Ag2Te + MgS
Formation energies (kcal/mol): Ag2S -7; MgTe -50; Ag2Te -8; MgS -81.
ΔE = 1×(-8) + 1×(-81) − 1×(-7) − 1×(-50) = -32 ± 3 kcal/mol

2 LiF + MgI2 → 2 LiI + MgF2
Formation energies (kcal/mol): LiF -148; MgI2 -88; LiI -65; MgF2 -269.
ΔE = 2×(-65) + 1×(-269) − 2×(-148) − 1×(-88) = -15 ± 1.2 kcal/mol

3 K2S + 2 LaI3 → 6 KI + La2S3
Formation energies (kcal/mol): K2S -86.7; LaI3 -160.9; KI -78.6; La2S3 -287.1.
ΔE = 6×(-78.6) + 1×(-287.1) − 3×(-86.7) − 2×(-160.9) ≈ -177 ± 9 kcal/mol

3 AgCl + GdN → Ag3N + GdCl3
Formation energies (kcal/mol): AgCl -30.46; GdN -80.63; Ag3N 76.16; GdCl3 -242.76.
ΔE = 1×(76.16) + 1×(-242.76) − 3×(-30.46) − 1×(-80.63) ≈ 5 ± 6 kcal/mol


2 K3N + 3 CdS = 3 K2S + Cd3N2   -7.97 ± 0.5 eV
Cs2Te + MgI2 = 2 CsI + MgTe   -1.88 ± 0.18 eV
3 BeI2 + Lu2Se3 = 3 BeSe + 2 LuI3   -0.75 ± 0.4 eV
Cs2Te + BaI2 = 2 CsI + BaTe   -1.42 ± 0.18 eV
3 Rb2O + Gd2Se3 = 3 Rb2Se + Gd2O3   -9.41 ± 0.4 eV
Na3N + LuCl3 = 3 NaCl + LuN   -7.78 ± 0.3 eV
3 BaSe + 2 NdF3 = 3 BaF2 + Nd2Se3   0.82 ± 0.4 eV
3 ZnO + Gd2Te3 = 3 ZnTe + Gd2O3   -3.56 ± 0.3 eV


K2O + CdF2 -> 2 KF + CdO   -3.50 ± 0.1 eV
4 GaCl3 + Zr3N4 -> 4 GaN + 3 ZrCl4   -2.77 ± 0.8 eV
3 BaS + Ga2Se3 -> 3 BaSe + Ga2S3   -0.27 ± 0.3 eV
3 Cs2S + 2 NdCl3 -> 6 CsCl + Nd2S3   -6.98 ± 0.4 eV
3 CaSe + 2 NdI3 -> 3 CaI2 + Nd2Se3   -1.54 ± 0.4 eV
Li2O + 2 RbI -> 2 LiI + Rb2O   4.14 ± 0.12 eV
3 BeSe + Ga2S3 -> 3 BeS + Ga2Se3   -1.07 ± 0.3 eV
Ca3N2 + 3 ZnBr2 -> 3 CaBr2 + Zn3N2   -6.95 ± 0.5 eV
6 CsBr + La2Te3 -> 3 Cs2Te + 2 LaBr3   4.65 ± 0.5 eV
3 K2Te + 2 LuI3 -> 6 KI + Lu2Te3   -6.10 ± 0.5 eV